Crystal structures (computed, ±1.2 kcal/mol per atom)

MgSn4O9
Space group P-1 (No. 2), 28 atoms in the conventional cell
Cell: a = 5.180 Å, b = 7.817 Å, c = 8.293 Å, α = 91.98 °, β = 95.84 °, γ = 93.90 °
Mg ×2 at 0.7292 0.2574 0.7060
Sn ×2 at 0.1662 0.3463 0.0754
Sn ×2 at 0.7243 0.4308 0.3265
Sn ×2 at 0.2362 0.9817 0.8810
Sn ×2 at 0.8086 0.8394 0.4967
O ×2 at 0.9566 0.2292 0.2658
O ×2 at 0.6079 0.8828 0.2810
O ×2 at 0.5691 0.8454 0.9353
O ×2 at 0.4694 0.7110 0.5285
O ×2 at 0.3833 0.5078 0.2282
O ×2 at 0.0430 0.3721 0.5858
O ×2 at 0.8779 0.0577 0.6167
O ×2 at 0.1554 0.5114 0.8944
O ×2 at 0.9449 0.1525 0.9391
Volume 166.5 Å³ per formula unit, formation energy -647 kcal/mol

Li5Fe8B8O24
Space group P1 (No. 1), 45 atoms in the conventional cell
Cell: a = 5.166 Å, b = 8.919 Å, c = 9.818 Å, α = 89.32 °, β = 88.57 °, γ = 89.63 °
Li ×1 at 0.6573 0.9856 0.8357
Li ×1 at 0.3367 0.9955 0.1098
Li ×1 at 0.8527 0.5093 0.5971
Li ×1 at 0.1635 0.4949 0.8624
Li ×1 at 0.6541 0.0134 0.3408
Fe ×1 at 0.8346 0.8299 0.1163
Fe ×1 at 0.1609 0.8233 0.3696
Fe ×1 at 0.6705 0.6552 0.8764
Fe ×1 at 0.3468 0.6694 0.6224
Fe ×1 at 0.6673 0.3582 0.3611
Fe ×1 at 0.8422 0.1654 0.6152
Fe ×1 at 0.3309 0.3404 0.1241
Fe ×1 at 0.1604 0.1545 0.8655
B ×1 at 0.8436 0.8344 0.6219
B ×1 at 0.6775 0.6745 0.3785
B ×1 at 0.1703 0.8324 0.8784
B ×1 at 0.3373 0.6617 0.1206
B ×1 at 0.6636 0.3271 0.8658
B ×1 at 0.3336 0.3344 0.6228
B ×1 at 0.8281 0.1714 0.1225
B ×1 at 0.1627 0.1606 0.3622
O ×1 at 0.7189 0.9691 0.6383
O ×1 at 0.9056 0.8395 0.9029
O ×1 at 0.3165 0.9585 0.8989
O ×1 at 0.7905 0.8105 0.3382
O ×1 at 0.7219 0.7031 0.6596
O ×1 at 0.2136 0.7934 0.1650
O ×1 at 0.0913 0.8291 0.5678
O ×1 at 0.5932 0.6677 0.0839
O ×1 at 0.8213 0.5494 0.3961
O ×1 at 0.4160 0.6754 0.4085
O ×1 at 0.2861 0.7003 0.8385
O ×1 at 0.8045 0.4536 0.8547
O ×1 at 0.1999 0.5330 0.1095
O ×1 at 0.6976 0.3032 0.1502
O ×1 at 0.5950 0.3274 0.5833
O ×1 at 0.2097 0.4672 0.6406
O ×1 at 0.4056 0.3272 0.9107
O ×1 at 0.9038 0.1678 0.4080
O ×1 at 0.7761 0.1905 0.8268
O ×1 at 0.2939 0.2897 0.3267
O ×1 at 0.2007 0.2020 0.6501
O ×1 at 0.7031 0.0375 0.1352
O ×1 at 0.0901 0.1758 0.0855
O ×1 at 0.2830 0.0244 0.3459
Volume 452.2 Å³ per formula unit, formation energy -2282 kcal/mol

Rb3H5P3N
Space group Pbca (No. 61), 96 atoms in the conventional cell
Cell: a = 9.485 Å, b = 14.907 Å, c = 12.823 Å
Rb ×8 at 0.9031 0.6107 0.9130
Rb ×8 at 0.0556 0.4045 0.5875
Rb ×8 at 0.7692 0.7325 0.1683
P ×8 at 0.0526 0.8595 0.1664
P ×8 at 0.1293 0.7418 0.0766
P ×8 at 0.0717 0.6126 0.1496
H ×8 at 0.1705 0.8851 0.2302
H ×8 at 0.1921 0.5877 0.2117
H ×8 at 0.8273 0.5194 0.1365
H ×8 at 0.7963 0.4577 0.0344
H ×8 at 0.6839 0.4583 0.1319
N ×8 at 0.7485 0.4981 0.0884
Volume 226.6 Å³ per formula unit, formation energy -108 kcal/mol

Ba3SmRuIrO9
Space group P6_3mc (No. 186), 30 atoms in the conventional cell
Cell: a = 5.888 Å, c = 14.624 Å
Ba ×2 at 0.6667 0.3333 0.0948
Ba ×2 at 0.3333 0.6667 0.9007
Ba ×2 at 0.0000 0.0000 0.7502
Sm ×2 at 0.0000 0.0000 0.9991
Ir ×2 at 0.6667 0.3333 0.8344
Ru ×2 at 0.3333 0.6667 0.1648
O ×6 at 0.3551 0.1775 0.5915
O ×6 at 0.6458 0.8229 0.4119
O ×6 at 0.5094 0.0188 0.7487
Volume 219.6 Å³ per formula unit, formation energy -830 kcal/mol